## Polymorphs of LiCrP5O15 (computed, from a machine-learned potential, ±3 kcal/mol)

1) Pc, 323.5 Å³ per formula unit, energy above the lowest 6.1 kcal/mol; a = 5.034 Å, b = 10.857 Å, c = 12.576 Å, β = 109.7 °
   Li: 3 O at 1.82–1.89 Å
   Cr: 6 O at 1.95–1.97 Å
   P: 4 O at 1.47–1.63 Å
   O: 1 to 2 P at 1.47–1.63 Å, 0 to 1 Cr at 1.95–1.97 Å, 0 to 1 Li at 1.82–1.89 Å
2) P2_1, 281.4 Å³ per formula unit, energy above the lowest 0.0 kcal/mol; a = 8.532 Å, b = 13.348 Å, c = 10.076 Å, β = 101.3 °
   Li: 3 to 5 O at 1.86–2.36 Å
   Cr: 6 O at 1.83–1.97 Å
   P: 4 O at 1.45–1.65 Å
   O: 1 to 2 P at 1.45–1.65 Å, 0 to 1 Cr at 1.83–1.97 Å, 0 to 1 Li at 1.86–2.36 Å

## Polymorphs of LiCrPO4F (±1.2 kcal/mol)

1) Pnna, 101.6 Å³ per formula unit, energy above the lowest 10.7 kcal/mol
   Li: 2 to 4 O at 1.93–2.22 Å, 0 to 2 F at 2.03 Å
   Cr: 4 O at 1.91–1.97 Å, 2 F at 1.95–1.98 Å
   P: 4 O at 1.50–1.56 Å
   O: 1 P at 1.50–1.56 Å, 0 to 2 Li at 1.93–2.22 Å, 1 Cr at 1.91–1.97 Å
   F: 2 Cr at 1.95–1.98 Å, 1 Li at 2.03 Å
2) P-1, 83.1 Å³ per formula unit, energy above the lowest 0.0 kcal/mol
   Li: 1 F at 1.91 Å, 4 O at 2.00–2.21 Å
   Cr: 4 O at 1.92–1.98 Å, 2 F at 1.93 Å
   P: 4 O at 1.52–1.55 Å
   O: 1 P at 1.52–1.55 Å, 1 Cr at 1.92–1.98 Å, 0 to 2 Li at 2.00–2.21 Å
   F: 1 Li at 1.91 Å, 2 Cr at 1.93 Å
3) Cc, 81.0 Å³ per formula unit, energy above the lowest 14.9 kcal/mol
   Li: 4 O at 1.91–2.37 Å, 1 F at 1.83–2.03 Å
   Cr: 4 to 5 O at 1.86–2.14 Å, 1 to 2 F at 1.84–2.01 Å
   P: 4 O at 1.48–1.59 Å
   O: 1 P at 1.48–1.59 Å, 0 to 2 Li at 1.91–2.37 Å, 0 to 2 Cr at 1.86–2.14 Å
   F: 1 Li at 1.83–2.03 Å, 1 to 2 Cr at 1.84–2.01 Å

## Polymorphs of LiCrS2O8 (±7 meV/atom)

a) Pc, 131.9 Å³ per formula unit, relative energy 0 meV/atom; a = 9.029 Å, b = 8.832 Å, c = 13.237 Å, β = 90.3 °
   Li: 5 to 6 O at 1.87–2.46 Å
   Cr: 6 O at 1.93–2.03 Å
   S: 4 O at 1.41–1.52 Å
   O: 1 S at 1.41–1.52 Å, 0 to 1 Cr at 1.93–2.03 Å, 0 to 2 Li at 1.87–2.46 Å

b) P1, 141.2 Å³ per formula unit, relative energy 12 meV/atom; a = 8.132 Å, b = 8.140 Å, c = 8.729 Å, α = 90.1 °, β = 117.6 °, γ = 119.8 °
   Li: 4 to 6 O at 1.85–2.15 Å
   Cr: 6 O at 1.91–2.04 Å
   S: 4 O at 1.42–1.52 Å
   O: 1 S at 1.42–1.52 Å, 0 to 2 Li at 1.85–2.15 Å, 0 to 1 Cr at 1.91–2.04 Å

c) P1, 142.2 Å³ per formula unit, relative energy 7 meV/atom; a = 8.150 Å, b = 8.176 Å, c = 8.729 Å, α = 90.4 °, β = 117.4 °, γ = 119.8 °
   Li: 4 to 6 O at 1.88–2.40 Å
   Cr: 6 O at 1.93–2.02 Å
   S: 4 O at 1.42–1.51 Å
   O: 1 S at 1.42–1.51 Å, 0 to 1 Cr at 1.93–2.02 Å, 0 to 2 Li at 1.88–2.40 Å